X2O3 (C2/m), X = Ce, Pr, Sm, Eu, Gd, Dy, Ho, Tm and Lu (computed, ±3 kJ/mol per atom)

compound  a (Å)   b (Å)  c (Å)  β (°)  X–O distance (Å)  formation energy from the elements (kJ/mol)
Ce2O3     14.352  3.723  9.018  99.7   2.30              -1806
Pr2O3     14.233  3.702  8.961  99.8   2.28              -1794
Sm2O3     14.095  3.598  8.794  99.9   2.24              -1809
Eu2O3     14.054  3.576  8.755  100.0  2.23              -1657
Gd2O3     13.998  3.556  8.716  99.9   2.21              -1833
Dy2O3     13.871  3.489  8.598  100.1  2.18              -1858
Ho2O3     13.833  3.466  8.556  100.1  2.17              -1874
Tm2O3     13.766  3.422  8.479  100.2  2.15              -1881
Lu2O3     13.686  3.387  8.403  100.3  2.13              -1898

* * *

J2Pd2Cd (P4/mbm), J = La, Ce, Pr, Nd, Sm, Gd, Tb, Dy, Ho, Er, Tm and Yb (±5 kJ/mol per atom)

compound  a (Å)  c (Å)  formation energy (kJ/mol)
La2Pd2Cd  7.826  3.955  -361
Ce2Pd2Cd  7.764  3.876  -371
Pr2Pd2Cd  7.745  3.857  -376
Nd2Pd2Cd  7.722  3.827  -376
Sm2Pd2Cd  7.673  3.792  -381
Gd2Pd2Cd  7.645  3.751  -385
Tb2Pd2Cd  7.633  3.705  -393
Dy2Pd2Cd  7.621  3.675  -399
Ho2Pd2Cd  7.616  3.643  -405
Er2Pd2Cd  7.594  3.631  -408
Tm2Pd2Cd  7.588  3.612  -406
Yb2Pd2Cd  7.493  3.826  -324

* * *

X2Re3B6 (C2/c), X = Ce, Pr, Nd and Sm (±0.05 eV per atom)

compound,a (Å),b (Å),c (Å),β (°),volume per formula unit (Å³),X–B distance (Å),formation energy (eV per formula unit)
Ce2Re3B6,6.754,10.558,7.477,91.0,133.3,2.71,-5.81
Pr2Re3B6,6.765,10.604,7.525,90.9,134.9,2.73,-5.32
Nd2Re3B6,6.759,10.576,7.513,90.9,134.2,2.72,-5.41
Sm2Re3B6,6.744,10.514,7.478,91.0,132.6,2.69,-5.63